## Relaxed crystal structures (computed, from a machine-learned potential, ±3 kJ/mol per atom)

CaCo2O4
Space group C2/m (No. 12), 28 atoms in the conventional cell
Cell: a = 9.816 Å, b = 5.662 Å, c = 5.583 Å, β = 107.15 °
Ca ×4; neighbours 6 O at 2.28–2.36 Å
Co ×4; neighbours 6 O at 1.87–1.95 Å
Co ×4; neighbours 6 O at 1.88–1.95 Å
O ×8; neighbours 3 Co at 1.92 Å, 2 Ca at 2.31–2.36 Å
O ×4; neighbours 3 Co at 1.87 Å
O ×4; neighbours 3 Co at 1.95 Å, 2 Ca at 2.28–2.34 Å
Volume 74.1 Å³ per formula unit, formation energy -1290 kJ/mol

---

CaCo4O8
Space group C2/m (No. 12), 26 atoms in the conventional cell
Cell: a = 12.205 Å, b = 2.861 Å, c = 8.675 Å, β = 128.92 °
Ca ×2; neighbours 10 O at 2.47–2.72 Å
Co ×4; neighbours 6 O at 1.83–1.92 Å
Co ×4; neighbours 6 O at 1.79–1.93 Å
O ×4; neighbours 3 Co at 1.79–1.84 Å
O ×4; neighbours 3 Co at 1.83–1.87 Å, 1 Ca at 2.47 Å
O ×4; neighbours 3 Co at 1.90–1.92 Å, 2 Ca at 2.72 Å
O ×4; neighbours 3 Co at 1.89–1.93 Å, 2 Ca at 2.55 Å
Volume 117.8 Å³ per formula unit, formation energy -1895 kJ/mol

---

Ca3Co2O6
Space group P1 (No. 1), 11 atoms in the conventional cell
Cell: a = 3.345 Å, b = 6.725 Å, c = 6.982 Å, α = 104.06 °, β = 93.10 °, γ = 103.50 °
Ca ×1; neighbours 6 O at 2.15–2.65 Å
Ca ×1; neighbours 6 O at 2.26–2.53 Å
Ca ×1; neighbours 6 O at 2.17–2.35 Å
Co ×1; neighbours 4 O at 1.80–1.97 Å
Co ×1; neighbours 5 O at 1.82–2.19 Å
O ×1; neighbours 1 Co at 1.91 Å, 4 Ca at 2.35–2.53 Å
O ×1; neighbours 1 Co at 2.08 Å, 5 Ca at 2.32–2.65 Å
O ×1; neighbours 1 Co at 1.80 Å, 3 Ca at 2.30–2.36 Å
O ×1; neighbours 1 Co at 1.82 Å, 3 Ca at 2.26–2.33 Å
O ×1; neighbours 2 Co at 1.93–2.02 Å, 2 Ca at 2.15–2.17 Å
O ×1; neighbours 3 Co at 1.95–2.19 Å, 1 Ca at 2.30 Å
Volume 147.1 Å³ per formula unit, formation energy -2314 kJ/mol

---

CaCo8O16
Space group P1 (No. 1), 25 atoms in the conventional cell
Cell: a = 2.842 Å, b = 2.842 Å, c = 35.191 Å, α = 90.01 °, β = 92.29 °, γ = 119.99 °
Ca ×1; neighbours 6 O at 2.22 Å
Co ×1; neighbours 6 O at 1.88 Å
Co ×1; neighbours 6 O at 1.87–2.02 Å
Co ×1; neighbours 6 O at 1.88 Å
Co ×1; neighbours 6 O at 1.88 Å
Co ×1; neighbours 6 O at 1.88 Å
Co ×1; neighbours 6 O at 1.87–2.02 Å
Co ×1; neighbours 6 O at 1.88 Å
Co ×1; neighbours 6 O at 1.88 Å
O ×1; neighbours 3 Co at 1.88 Å
O ×1; neighbours 3 Co at 1.88 Å
O ×1; neighbours 3 Co at 1.87 Å
O ×1; neighbours 3 Co at 2.02 Å, 3 Ca at 2.22 Å
O ×1; neighbours 3 Co at 1.88 Å
O ×1; neighbours 3 Co at 1.88 Å
O ×1; neighbours 3 Co at 1.88 Å
O ×1; neighbours 3 Co at 1.87 Å
O ×1; neighbours 3 Co at 2.02 Å, 3 Ca at 2.22 Å
O ×1; neighbours 3 Co at 1.88 Å
O ×1; neighbours 3 Co at 1.88 Å
O ×1; neighbours 3 Co at 1.88 Å
O ×1; neighbours 3 Co at 1.88 Å
O ×1; neighbours 3 Co at 1.88 Å
O ×1; neighbours 3 Co at 1.88 Å
O ×1; neighbours 3 Co at 1.88 Å
Volume 245.8 Å³ per formula unit, formation energy -2543 kJ/mol

---

CaCo2O4
Space group Pmmn (No. 59), 28 atoms in the conventional cell
Cell: a = 5.637 Å, b = 10.763 Å, c = 4.891 Å
Ca ×2; neighbours 6 O at 2.26–2.38 Å
Ca ×2; neighbours 6 O at 2.25–2.38 Å
Co ×4; neighbours 6 O at 1.89–1.94 Å
Co ×4; neighbours 6 O at 1.89–1.93 Å
O ×4; neighbours 3 Co at 1.89–1.91 Å, 1 Ca at 2.26 Å
O ×4; neighbours 3 Co at 1.89 Å, 1 Ca at 2.25 Å
O ×8; neighbours 3 Co at 1.91–1.94 Å, 2 Ca at 2.38 Å
Volume 74.2 Å³ per formula unit, formation energy -1314 kJ/mol

---

CaCo5O7
Space group Cmc2_1 (No. 36), 52 atoms in the conventional cell
Cell: a = 2.989 Å, b = 9.856 Å, c = 17.683 Å
Ca ×4; neighbours 8 O at 2.29–2.94 Å
Co ×4; neighbours 6 O at 1.88–2.11 Å
Co ×4; neighbours 6 O at 1.98–2.20 Å
Co ×4; neighbours 6 O at 2.05–2.13 Å
Co ×4; neighbours 5 O at 1.78–2.08 Å
Co ×4; neighbours 6 O at 1.98–2.14 Å
O ×4; neighbours 5 Co at 1.96–2.13 Å
O ×4; neighbours 6 Co at 2.10–2.20 Å
O ×4; neighbours 3 Co at 1.98–2.02 Å, 2 Ca at 2.38 Å
O ×4; neighbours 3 Co at 1.88–2.04 Å, 2 Ca at 2.35 Å
O ×4; neighbours 5 Co at 2.05–2.14 Å, 1 Ca at 2.94 Å
O ×4; neighbours 5 Co at 2.07–2.14 Å, 1 Ca at 2.74 Å
O ×4; neighbours 2 Co at 1.78–1.98 Å, 2 Ca at 2.29 Å
Volume 130.3 Å³ per formula unit, formation energy -1897 kJ/mol

---

CaCo3O7
Space group Pnma (No. 62), 44 atoms in the conventional cell
Cell: a = 10.030 Å, b = 10.358 Å, c = 5.147 Å
Ca ×4; neighbours 8 O at 2.35–3.05 Å
Co ×8; neighbours 5 O at 1.66–1.87 Å
Co ×4; neighbours 5 O at 1.70–2.03 Å
O ×8; neighbours 3 Co at 1.85–2.02 Å, 1 Ca at 2.42 Å
O ×8; neighbours 3 Co at 1.86–2.03 Å, 1 Ca at 2.45 Å
O ×4; neighbours 1 Co at 1.70 Å, 2 Ca at 2.47–3.05 Å
O ×8; neighbours 1 Co at 1.66 Å, 1 Ca at 2.35 Å
Volume 133.7 Å³ per formula unit, formation energy -1287 kJ/mol

---

Ca3Co2O6
Space group R-3c (No. 167), 66 atoms in the conventional cell
Cell: a = 9.025 Å, c = 10.341 Å
Ca ×18; neighbours 8 O at 2.33–2.53 Å
Co ×6; neighbours 6 O at 1.91 Å, 2 Co at 2.59 Å
Co ×6; neighbours 6 O at 2.04 Å, 2 Co at 2.59 Å
O ×36; neighbours 2 Co at 1.91–2.04 Å, 4 Ca at 2.33–2.53 Å
Volume 121.6 Å³ per formula unit, formation energy -2536 kJ/mol

## CaCoO2 polymorphs (±3 kJ/mol)

A) P1, 51.0 Å³ per formula unit, energy above the lowest 45.0 kJ/mol; a = 3.253 Å, b = 8.396 Å, c = 8.673 Å, α = 61.6 °, β = 79.6 °, γ = 80.7 °
   Ca: 5 to 6 O at 2.21–2.61 Å
   Co: 4 to 5 O at 1.93–2.41 Å
   O: 0 to 4 Co at 1.93–2.41 Å, 1 to 5 Ca at 2.21–2.61 Å
B) P2_1/m, 53.8 Å³ per formula unit, energy above the lowest 32.4 kJ/mol; a = 8.024 Å, b = 3.203 Å, c = 8.447 Å, β = 97.9 °
   Ca: 6 O at 2.23–2.60 Å
   Co: 4 O at 1.85–2.08 Å
   O: 1 to 3 Co at 1.85–2.08 Å, 2 to 4 Ca at 2.23–2.60 Å
C) P2_1/m, 45.8 Å³ per formula unit, energy above the lowest 0.0 kJ/mol; a = 7.729 Å, b = 3.232 Å, c = 7.794 Å, β = 109.8 °
   Ca: 6 O at 2.24–2.43 Å
   Co: 6 O at 2.04–2.27 Å
   O: 1 to 5 Co at 2.04–2.27 Å, 1 to 5 Ca at 2.24–2.43 Å

## CaCo2Mn4O12 polymorphs (±12 kJ/mol)

A) C2, 207.1 Å³ per formula unit, relative energy 2.5 kJ/mol; a = 8.469 Å, b = 4.884 Å, c = 10.127 Å, β = 98.5 °
   Ca: 6 O at 2.35–2.38 Å
   Mn: 6 O at 1.87–1.94 Å, 2 Mn at 2.82 Å
   Co: 6 O at 1.89–1.94 Å
   O: 2 Mn at 1.87–1.94 Å, 1 Co at 1.89–1.94 Å, 0 to 1 Ca at 2.35–2.38 Å
B) P1, 205.9 Å³ per formula unit, relative energy 0.0 kJ/mol; a = 4.886 Å, b = 4.887 Å, c = 10.085 Å, α = 95.0 °, β = 94.2 °, γ = 120.0 °
   Ca: 6 O at 2.35–2.38 Å
   Mn: 6 O at 1.87–1.94 Å, 2 Mn at 2.81 Å
   Co: 6 O at 1.89–1.94 Å
   O: 2 Mn at 1.87–1.94 Å, 1 Co at 1.89–1.94 Å, 0 to 1 Ca at 2.35–2.38 Å

## CaMg14Co polymorphs (±7 meV/atom)

A) P-6m2, 361.3 Å³ per formula unit, energy above the lowest 8 meV/atom; a = 6.405 Å, c = 10.168 Å
   Ca: 12 Mg at 3.20–3.29 Å
   Mg: 10 to 12 Mg at 3.00–3.32 Å, 0 to 2 Ca at 3.20–3.29 Å, 0 to 2 Co at 2.94–3.20 Å
   Co: 12 Mg at 2.94–3.20 Å
B) Amm2, 361.0 Å³ per formula unit, energy above the lowest 0 meV/atom; a = 10.213 Å, b = 6.250 Å, c = 11.313 Å
   Ca: 2 Co at 3.15 Å, 10 Mg at 3.18–3.23 Å
   Mg: 8 to 12 Mg at 2.98–3.46 Å, 0 to 1 Co at 2.85–3.07 Å, 0 to 2 Ca at 3.18–3.23 Å
   Co: 8 Mg at 2.85–3.07 Å, 2 Ca at 3.15 Å